Polymorphs of Li6Mn5FeB6O18 (computed, machine-learned potential, ±7 meV/atom)

1) Pm, 356.6 Å³ per formula unit, energy above the lowest 0 meV/atom
   Li: 4 O at 1.92–1.98 Å
   Mn: 5 O at 2.06–2.16 Å
   Fe: 5 O at 2.01–2.14 Å
   B: 3 O at 1.37 Å
   O: 1 B at 1.37 Å, 1 to 2 Li at 1.92–1.98 Å, 0 to 2 Mn at 2.06–2.16 Å, 0 to 2 Fe at 2.01–2.14 Å
2) P1, 356.6 Å³ per formula unit, energy above the lowest 0 meV/atom
   Li: 4 O at 1.92–1.98 Å
   Mn: 5 O at 2.06–2.16 Å
   Fe: 5 O at 2.00–2.14 Å
   B: 3 O at 1.38 Å
   O: 1 B at 1.38 Å, 1 to 2 Li at 1.92–1.98 Å, 0 to 2 Mn at 2.06–2.16 Å, 0 to 1 Fe at 2.00–2.14 Å
3) Cm, 356.6 Å³ per formula unit, energy above the lowest 0 meV/atom
   Li: 4 O at 1.92–1.98 Å
   Mn: 5 O at 2.06–2.15 Å
   Fe: 5 O at 2.01–2.14 Å
   B: 3 O at 1.37 Å
   O: 1 B at 1.37 Å, 1 to 2 Li at 1.92–1.98 Å, 0 to 2 Mn at 2.06–2.15 Å, 0 to 1 Fe at 2.01–2.14 Å

---

Polymorphs of Li6Mn5O12 (±15 kJ/mol)

1) P1, 204.4 Å³ per formula unit, relative energy 0.0 kJ/mol
   Li: 5 to 6 O at 1.93–2.48 Å
   Mn: 6 O at 1.86–2.18 Å, 0 to 2 Mn at 2.79–2.81 Å
   O: 2 to 3 Mn at 1.86–2.18 Å, 2 to 4 Li at 1.93–2.48 Å

2) C2, 199.1 Å³ per formula unit, relative energy 16.0 kJ/mol
   Li: 6 O at 1.94–2.40 Å
   Mn: 6 O at 1.85–2.20 Å
   O: 2 to 3 Mn at 1.85–2.20 Å, 2 to 4 Li at 1.94–2.40 Å

---

Polymorphs of Li6Mn5SbO12 (±4 kcal/mol)

A) C2/c, 246.7 Å³ per formula unit, relative energy 0.0 kcal/mol; a = 20.484 Å, b = 8.937 Å, c = 5.418 Å, β = 95.9 °
   Li: 4 O at 1.83–2.14 Å
   Mn: 6 O at 1.93–2.30 Å
   Sb: 6 O at 1.94–2.02 Å
   O: 2 to 3 Mn at 1.93–2.30 Å, 1 to 3 Li at 1.83–2.14 Å, 0 to 1 Sb at 1.94–2.02 Å
B) C2, 246.4 Å³ per formula unit, relative energy 1.0 kcal/mol; a = 5.422 Å, b = 8.909 Å, c = 10.339 Å, β = 99.4 °
   Li: 4 O at 1.82–2.14 Å
   Mn: 6 O at 1.94–2.30 Å
   Sb: 6 O at 1.94–2.02 Å
   O: 1 to 3 Li at 1.82–2.14 Å, 0 to 1 Sb at 1.94–2.02 Å, 2 to 3 Mn at 1.94–2.30 Å

---

Polymorphs of Li6MnFe5B6O18 (±20 kJ/mol)

A) P1, 349.0 Å³ per formula unit, relative energy 0.4 kJ/mol; a = 8.071 Å, b = 8.080 Å, c = 12.355 Å, α = 90.0 °, β = 90.1 °, γ = 120.0 °
   Li: 4 O at 1.92–1.97 Å
   Mn: 5 O at 2.06–2.15 Å
   Fe: 5 O at 2.00–2.13 Å
   B: 3 O at 1.37 Å
   O: 1 B at 1.37 Å, 1 to 2 Li at 1.92–1.97 Å, 0 to 2 Fe at 2.00–2.13 Å, 0 to 1 Mn at 2.06–2.15 Å

B) Cm, 348.9 Å³ per formula unit, relative energy 0.3 kJ/mol; a = 16.135 Å, b = 6.179 Å, c = 8.068 Å, β = 119.8 °
   Li: 4 O at 1.92–1.97 Å
   Mn: 5 O at 2.06–2.14 Å
   Fe: 5 O at 1.99–2.13 Å
   B: 3 O at 1.37 Å
   O: 1 B at 1.37 Å, 1 to 2 Li at 1.92–1.97 Å, 0 to 2 Fe at 1.99–2.13 Å, 0 to 1 Mn at 2.06–2.14 Å

C) Pm, 349.0 Å³ per formula unit, relative energy 0.0 kJ/mol; a = 8.070 Å, b = 12.356 Å, c = 8.080 Å, β = 120.0 °
   Li: 4 O at 1.92–1.97 Å
   Mn: 5 O at 2.06–2.15 Å
   Fe: 5 O at 2.00–2.13 Å
   B: 3 O at 1.37 Å
   O: 1 B at 1.37 Å, 1 to 2 Li at 1.92–1.97 Å, 0 to 2 Fe at 2.00–2.13 Å, 0 to 1 Mn at 2.06–2.15 Å

---

Polymorphs of Li6MnO2F4 (±7 meV/atom)

A) P2_1/c, 145.9 Å³ per formula unit, energy above the lowest 0 meV/atom; a = 5.469 Å, b = 8.200 Å, c = 6.877 Å, β = 108.9 °
   Li (0.493, 0.654, 0.505): 1 O at 1.85 Å, 3 F at 1.87–1.89 Å
   Li (0.099, 0.839, 0.678): 1 O at 1.86 Å, 3 F at 1.90–1.95 Å
   Li (0.821, 0.699, 0.829): 2 O at 1.90 Å, 2 F at 1.91–1.99 Å
   Mn (0.500, 0.500, 0.000): 2 O at 1.97 Å, 4 F at 2.35–2.41 Å
   O (0.742, 0.816, 0.579): 4 Li at 1.85–1.90 Å, 1 Mn at 1.97 Å
   F (0.188, 0.718, 0.934): 4 Li at 1.89–1.95 Å, 1 Mn at 2.41 Å
   F (0.364, 0.995, 0.790): 4 Li at 1.87–1.99 Å, 1 Mn at 2.35 Å

B) C2/c, 145.7 Å³ per formula unit, energy above the lowest 3 meV/atom; a = 6.949 Å, b = 8.185 Å, c = 10.805 Å, β = 108.5 °
   Li (0.899, 0.594, 0.313): 2 O at 1.88–1.91 Å, 2 F at 1.94–1.97 Å
   Li (0.894, 0.040, 0.831): 1 O at 1.87 Å, 3 F at 1.89–1.96 Å
   Li (0.726, 0.903, 0.490): 3 F at 1.85–1.91 Å, 1 O at 1.86 Å
   Mn (0.750, 0.250, 0.500): 2 O at 1.97 Å, 4 F at 2.35–2.39 Å
   O (0.813, 0.573, 0.130): 4 Li at 1.86–1.91 Å, 1 Mn at 1.97 Å
   F (0.821, 0.024, 0.648): 4 Li at 1.89–1.97 Å, 1 Mn at 2.39 Å
   F (0.605, 0.735, 0.564): 4 Li at 1.85–1.96 Å, 1 Mn at 2.35 Å

---

Polymorphs of Li6MnV3P6O24 (±30 kJ/mol)

a) P-1, 436.3 Å³ per formula unit, energy above the lowest 123.2 kJ/mol; a = 8.566 Å, b = 8.675 Å, c = 14.054 Å, α = 75.6 °, β = 74.4 °, γ = 61.2 °
   Li: 4 to 6 O at 1.94–2.45 Å
   Mn: 6 O at 1.86–2.26 Å
   V: 6 O at 1.90–2.03 Å
   P: 4 O at 1.50–1.57 Å
   O: 1 P at 1.50–1.57 Å, 0 to 1 V at 1.90–2.03 Å, 0 to 2 Li at 1.94–2.45 Å, 0 to 1 Mn at 1.86–2.26 Å
b) P1, 406.8 Å³ per formula unit, energy above the lowest 84.6 kJ/mol; a = 8.434 Å, b = 8.449 Å, c = 12.536 Å, α = 105.9 °, β = 106.0 °, γ = 94.8 °
   Li: 4 to 6 O at 1.92–2.48 Å
   Mn: 6 O at 1.91–2.27 Å
   V: 6 O at 1.92–2.12 Å
   P: 4 O at 1.49–1.58 Å
   O: 1 P at 1.49–1.58 Å, 0 to 2 V at 1.92–2.12 Å, 0 to 3 Li at 1.92–2.48 Å, 0 to 1 Mn at 1.91–2.27 Å
c) P2_1, 427.1 Å³ per formula unit, energy above the lowest 0.0 kJ/mol; a = 8.322 Å, b = 8.570 Å, c = 11.980 Å, β = 91.4 °
   Li: 4 O at 1.86–2.12 Å
   Mn: 6 O at 1.90–2.30 Å
   V: 6 O at 1.89–2.11 Å
   P: 4 O at 1.51–1.56 Å
   O: 1 P at 1.51–1.56 Å, 0 to 1 V at 1.89–2.11 Å, 0 to 2 Li at 1.86–2.12 Å, 0 to 1 Mn at 1.90–2.30 Å
d) P1, 451.8 Å³ per formula unit, energy above the lowest 124.0 kJ/mol; a = 9.602 Å, b = 9.711 Å, c = 9.744 Å, α = 86.3 °, β = 86.6 °, γ = 86.4 °
   Li: 3 to 4 O at 1.83–2.49 Å
   Mn: 6 O at 1.89–2.20 Å
   V: 6 O at 1.83–2.11 Å, 0 to 2 V at 2.82–2.86 Å
   P: 4 O at 1.50–1.59 Å
   O: 1 P at 1.50–1.59 Å, 0 to 1 Mn at 1.89–2.20 Å, 0 to 3 Li at 1.83–2.49 Å, 0 to 2 V at 1.83–2.11 Å
e) P1, 448.8 Å³ per formula unit, energy above the lowest 123.2 kJ/mol; a = 9.590 Å, b = 9.699 Å, c = 9.707 Å, α = 85.9 °, β = 86.7 °, γ = 86.6 °
   Li: 3 to 5 O at 1.82–2.46 Å
   Mn: 6 O at 1.84–2.24 Å
   V: 6 O at 1.89–2.08 Å, 0 to 2 V at 2.81–2.87 Å
   P: 4 O at 1.50–1.60 Å
   O: 1 P at 1.50–1.60 Å, 0 to 1 Mn at 1.84–2.24 Å, 0 to 3 Li at 1.82–2.46 Å, 0 to 2 V at 1.89–2.08 Å
f) P1, 426.5 Å³ per formula unit, energy above the lowest 6.6 kJ/mol; a = 8.342 Å, b = 8.611 Å, c = 11.881 Å, α = 89.0 °, β = 88.8 °, γ = 89.6 °
   Li: 4 to 5 O at 1.88–2.47 Å
   Mn: 6 O at 1.85–2.27 Å
   V: 6 O at 1.87–2.14 Å
   P: 4 O at 1.51–1.56 Å
   O: 1 P at 1.51–1.56 Å, 0 to 1 V at 1.87–2.14 Å, 0 to 1 Mn at 1.85–2.27 Å, 0 to 2 Li at 1.88–2.47 Å